Average voltages against K, lowest structures at 0 K (computed, machine-learned potential, ±0.12 V)

- MoF6: step MoF6 to K3MoF6, K per unit of it 0 to 3, voltage against K metal 3.70 V
- NaCrF6: step NaCrF6 to K2NaCrF6, K per unit of it 0 to 2, voltage against K metal 6.12 V

Average voltages against K, lowest structures at 0 K (±0.14 V)

{"composition without K": "NiCrF6", "step": "NiCrF6 to KNiCrF6", "K per unit of it": "0 to 1", "voltage against K metal (V)": "5.72"}
{"composition without K": "NiF3", "step": "NiF3 to KNiF3", "K per unit of it": "0 to 1", "voltage against K metal (V)": "6.28"}
{"composition without K": "NiF6", "step": "K2NiF6 to K3NiF6", "K per unit of it": "2 to 3", "voltage against K metal (V)": "4.81"}
{"composition without K": "RbMnF6", "step": "RbKMnF6 to RbK2MnF6", "K per unit of it": "1 to 2", "voltage against K metal (V)": "3.92"}
{"composition without K": "Rb2CoF6", "step": "Rb2CoF6 to Rb2KCoF6", "K per unit of it": "0 to 1", "voltage against K metal (V)": "5.59"}
{"composition without K": "Rb2CrF6", "step": "Rb2CrF6 to Rb2KCrF6", "K per unit of it": "0 to 1", "voltage against K metal (V)": "5.05"}